# Relaxed crystal structure (calculated, ±0.7 kcal/mol per atom)

### Ce2S3
Space group Pnma (No. 62), 20 atoms in the conventional cell
Cell: a = 7.463 Å, b = 4.065 Å, c = 15.596 Å
Ce ×4 at 0.7651 0.2500 0.0441
Ce ×4 at 0.6419 0.2500 0.7958
S ×4 at 0.6475 0.2500 0.2197
S ×4 at 0.8735 0.2500 0.4329
S ×4 at 0.9923 0.7500 0.1096
Volume 118.3 Å³ per formula unit, formation energy -284 kcal/mol

---

# Relaxed crystal structures (±0.05 eV/atom)

CaSm2S4
Space group I-42d (No. 122), 28 atoms in the conventional cell
Cell: a = 8.403 Å, c = 8.439 Å
Ca ×4 at 0.0000 0.5000 0.7500
Sm ×8 at 0.7500 0.1286 0.8750
S ×16 at 0.3222 0.9264 0.5565
Volume 149.0 Å³ per formula unit, formation energy -2.397 eV/atom

KZnAs
Space group P-6m2 (No. 187), 3 atoms in the conventional cell
Cell: a = 4.206 Å, c = 5.121 Å
K ×1 at 0.6667 0.3333 0.5000
Zn ×1 at 0.0000 0.0000 0.0000
As ×1 at 0.3333 0.6667 0.0000
Volume 78.4 Å³ per formula unit, formation energy -0.553 eV/atom

ScAlGe
Space group Cmcm (No. 63), 12 atoms in the conventional cell
Cell: a = 3.905 Å, b = 9.909 Å, c = 5.505 Å
Sc ×4 at 0.5000 0.3132 0.7500
Al ×4 at 0.0000 0.5000 0.0000
Ge ×4 at 0.0000 0.1165 0.7500
Volume 53.3 Å³ per formula unit, formation energy -0.619 eV/atom

MgCuC2S2O6F6
Space group P-1 (No. 2), 18 atoms in the conventional cell
Cell: a = 4.751 Å, b = 4.891 Å, c = 14.623 Å, α = 81.72 °, β = 81.15 °, γ = 61.86 °
Mg ×1 at 0.0000 0.0000 0.5000
Cu ×1 at 0.5000 0.5000 0.0000
C ×2 at 0.2196 0.2940 0.7623
S ×2 at 0.8188 0.7735 0.1110
O ×2 at 0.8055 0.0750 0.0933
O ×2 at 0.8746 0.4862 0.9164
O ×2 at 0.4542 0.2445 0.9156
F ×2 at 0.0274 0.7003 0.2710
F ×2 at 0.4884 0.0662 0.7274
F ×2 at 0.2255 0.5624 0.7375
Volume 295.1 Å³ per formula unit, formation energy -1.321 eV/atom